Relaxed crystal structures (calculated, from a machine-learned potential, ±3 kJ/mol per atom)

### CeSe2
Space group P6_3/mmc (No. 194), 12 atoms in the conventional cell
Cell: a = 4.112 Å, c = 24.446 Å
Ce ×2 at 0.0000 0.0000 0.0000; neighbours 6 Se at 2.82 Å
Ce ×2 at 0.0000 0.0000 0.7500; neighbours 6 Se at 2.89 Å
Se ×4 at 0.6667 0.3333 0.9374; neighbours 3 Ce at 2.82 Å
Se ×4 at 0.3333 0.6667 0.8177; neighbours 3 Ce at 2.89 Å
Volume 89.5 Å³ per formula unit, formation energy −445 kJ/mol

### Li3Mn4O8
Space group C2/m (No. 12), 30 atoms in the conventional cell
Cell: a = 10.373 Å, b = 5.630 Å, c = 5.804 Å, β = 122.96 °
Li ×2 at 0.0000 0.0000 0.0000; neighbours 6 O at 2.13 Å
Li ×4 at 0.7500 0.7500 0.5000; neighbours 6 O at 2.12–2.14 Å
Mn ×2 at 0.0000 0.5000 0.5000; neighbours 6 O at 1.92–2.23 Å, 2 Mn at 2.81 Å
Mn ×2 at 0.0000 0.0000 0.5000; neighbours 6 O at 1.89–1.94 Å, 2 Mn at 2.81 Å
Mn ×4 at 0.7500 0.7500 0.0000; neighbours 6 O at 1.91–2.24 Å, 2 Mn at 2.81 Å
O ×4 at 0.2217 0.0000 0.7419; neighbours 3 Mn at 1.94–1.96 Å, 2 Li at 2.12 Å
O ×4 at 0.7552 0.0000 0.7830; neighbours 3 Mn at 1.91–2.23 Å, 3 Li at 2.13 Å
O ×8 at 0.9936 0.7547 0.7148; neighbours 3 Mn at 1.89–2.24 Å, 2 Li at 2.12 Å
Volume 142.2 Å³ per formula unit, formation energy −3078 kJ/mol

### Li3AsF6
Space group P1 (No. 1), 10 atoms in the conventional cell
Cell: a = 5.105 Å, b = 5.254 Å, c = 5.298 Å, α = 104.71 °, β = 97.23 °, γ = 107.56 °
Li ×1 at 0.3120 0.8761 0.5354; neighbours 5 F at 1.83–2.21 Å
Li ×1 at 0.3805 0.5838 0.9816; neighbours 5 F at 1.80–2.25 Å
Li ×1 at 0.4470 0.4184 0.4968; neighbours 4 F at 1.79–1.97 Å
As ×1 at 0.9857 0.9936 0.9985; neighbours 4 F at 1.76–2.08 Å
F ×1 at 0.2603 0.5471 0.2796; neighbours 3 Li at 1.79–1.83 Å
F ×1 at 0.0430 0.7034 0.7908; neighbours 1 As at 1.77 Å, 2 Li at 2.21 Å
F ×1 at 0.5817 0.7814 0.7604; neighbours 3 Li at 1.92–1.97 Å, 1 As at 2.08 Å
F ×1 at 0.3314 0.0547 0.2143; neighbours 1 As at 1.87 Å, 2 Li at 1.97–2.14 Å
F ×1 at 0.8317 0.8084 0.2073; neighbours 1 As at 1.76 Å, 1 Li at 2.25 Å
F ×1 at 0.3268 0.2333 0.7352; neighbours 3 Li at 1.84–1.89 Å
Volume 127.8 Å³ per formula unit, formation energy −2620 kJ/mol

### Li4Mn3Cr3Fe2O16
Space group P1 (No. 1), 28 atoms in the conventional cell
Cell: a = 5.719 Å, b = 5.726 Å, c = 9.380 Å, α = 89.51 °, β = 89.63 °, γ = 60.05 °
Li ×1 at 0.3268 0.3416 0.8936; neighbours 4 O at 1.89–1.98 Å
Li ×1 at 0.0053 0.9925 0.9967; neighbours 4 O at 1.74–1.91 Å
Li ×1 at 0.0009 0.9959 0.4962; neighbours 4 O at 1.73–1.89 Å
Li ×1 at 0.6709 0.6684 0.3939; neighbours 4 O at 1.90–2.00 Å
Mn ×1 at 0.1766 0.6552 0.2165; neighbours 6 O at 1.88–1.99 Å
Mn ×1 at 0.3378 0.8305 0.7145; neighbours 6 O at 1.88–1.94 Å, 1 Mn at 2.81 Å
Mn ×1 at 0.8292 0.8307 0.7152; neighbours 6 O at 1.88–1.95 Å, 1 Mn at 2.81 Å
Cr ×1 at 0.1723 0.1672 0.2148; neighbours 6 O at 1.94–2.00 Å
Cr ×1 at 0.6667 0.1593 0.2114; neighbours 6 O at 1.87–1.96 Å
Cr ×1 at 0.8297 0.3389 0.7139; neighbours 6 O at 1.95–1.99 Å
Fe ×1 at 0.3376 0.3261 0.4936; neighbours 6 O at 1.96–2.13 Å
Fe ×1 at 0.6613 0.6615 0.9918; neighbours 6 O at 1.95–2.13 Å
O ×1 at 0.1675 0.1537 0.5999; neighbours 1 Li at 1.89 Å, 1 Mn at 1.93 Å, 1 Fe at 1.96 Å, 1 Cr at 1.99 Å
O ×1 at 0.4940 0.0349 0.3345; neighbours 2 Cr at 1.87–1.96 Å, 1 Li at 1.90 Å, 1 Fe at 2.08 Å
O ×1 at 0.3328 0.3405 0.1042; neighbours 1 Mn at 1.89 Å, 2 Cr at 1.94 Å, 1 Li at 1.98 Å
O ×1 at 0.0063 0.9865 0.3117; neighbours 1 Li at 1.73 Å, 1 Mn at 1.88 Å, 2 Cr at 1.93 Å
O ×1 at 0.0023 0.9913 0.8112; neighbours 1 Li at 1.74 Å, 2 Mn at 1.89 Å, 1 Cr at 1.95 Å
O ×1 at 0.6780 0.1549 0.6009; neighbours 1 Li at 1.88 Å, 1 Mn at 1.93 Å, 1 Fe at 1.97 Å, 1 Cr at 1.98 Å
O ×1 at 0.0411 0.4854 0.3376; neighbours 1 Mn at 1.89 Å, 1 Li at 1.91 Å, 1 Cr at 1.97 Å, 1 Fe at 2.08 Å
O ×1 at 0.4873 0.4800 0.3316; neighbours 1 Mn at 1.89 Å, 1 Li at 1.94 Å, 1 Cr at 1.96 Å, 1 Fe at 2.13 Å
O ×1 at 0.8301 0.3202 0.1027; neighbours 2 Cr at 1.90–2.00 Å, 1 Li at 1.91 Å, 1 Fe at 1.98 Å
O ×1 at 0.1627 0.6754 0.6050; neighbours 1 Li at 1.88 Å, 2 Mn at 1.94 Å, 1 Fe at 2.03 Å
O ×1 at 0.5078 0.5270 0.8349; neighbours 1 Mn at 1.88 Å, 1 Li at 1.89 Å, 1 Cr at 1.96 Å, 1 Fe at 2.06 Å
O ×1 at 0.9596 0.5278 0.8365; neighbours 1 Mn at 1.88 Å, 1 Li at 1.90 Å, 1 Cr at 1.97 Å, 1 Fe at 2.07 Å
O ×1 at 0.6613 0.6779 0.6067; neighbours 2 Mn at 1.89 Å, 1 Cr at 1.95 Å, 1 Li at 2.00 Å
O ×1 at 0.3250 0.8316 0.1008; neighbours 1 Li at 1.86 Å, 1 Mn at 1.94 Å, 1 Fe at 1.95 Å, 1 Cr at 1.99 Å
O ×1 at 0.5135 0.9680 0.8317; neighbours 2 Mn at 1.91 Å, 1 Li at 1.95 Å, 1 Fe at 2.13 Å
O ×1 at 0.8356 0.8377 0.1052; neighbours 1 Cr at 1.89 Å, 1 Li at 1.90 Å, 1 Mn at 1.99 Å, 1 Fe at 2.04 Å
Volume 266.1 Å³ per formula unit, formation energy −5627 kJ/mol

### Na4Al3Ge3NO15
Space group P1 (No. 1), 52 atoms in the conventional cell
Cell: a = 8.986 Å, b = 9.045 Å, c = 9.280 Å, α = 89.95 °, β = 89.87 °, γ = 89.98 °
Na ×1 at 0.8052 0.8000 0.7966; neighbours 5 O at 2.24–2.54 Å
Na ×1 at 0.8274 0.1812 0.1966; neighbours 5 O at 2.27–2.83 Å
Na ×1 at 0.6744 0.6780 0.3091; neighbours 4 O at 2.30–2.45 Å
Na ×1 at 0.6837 0.3126 0.6900; neighbours 4 O at 2.31–2.36 Å
Na ×1 at 0.3198 0.6748 0.6782; neighbours 5 O at 2.33–3.00 Å
Na ×1 at 0.3126 0.3152 0.3077; neighbours 4 O at 2.30–2.68 Å
Na ×1 at 0.1729 0.8259 0.1936; neighbours 6 O at 2.28–3.04 Å
Na ×1 at 0.1938 0.1974 0.7974; neighbours 5 O at 2.25–2.54 Å
Al ×1 at 0.9989 0.7484 0.4989; neighbours 4 O at 1.74 Å
Al ×1 at 0.0008 0.2528 0.5001; neighbours 4 O at 1.74 Å
Al ×1 at 0.7510 0.4974 0.0008; neighbours 4 O at 1.74 Å
Al ×1 at 0.5018 0.9988 0.2493; neighbours 4 O at 1.74 Å
Al ×1 at 0.4985 0.9986 0.7517; neighbours 4 O at 1.74 Å
Al ×1 at 0.2492 0.5027 0.0000; neighbours 4 O at 1.75 Å
Ge ×1 at 0.9999 0.4989 0.7502; neighbours 4 O at 1.73 Å
Ge ×1 at 0.9995 0.5033 0.2503; neighbours 4 O at 1.73 Å
Ge ×1 at 0.7472 0.9986 0.4988; neighbours 4 O at 1.73 Å
Ge ×1 at 0.5020 0.2474 0.0009; neighbours 4 O at 1.73 Å
Ge ×1 at 0.4975 0.7517 0.0002; neighbours 4 O at 1.73 Å
Ge ×1 at 0.2539 0.0002 0.5008; neighbours 4 O at 1.73 Å
N ×1 at 0.0003 0.9818 0.9439; neighbours 3 O at 1.21–1.37 Å
N ×1 at 0.5358 0.4689 0.5085; neighbours 2 O at 1.25 Å
O ×1 at 0.9296 0.6487 0.3520; neighbours 1 Ge at 1.74 Å, 1 Al at 1.75 Å, 1 Na at 2.34 Å
O ×1 at 0.9340 0.3523 0.6485; neighbours 1 Ge at 1.73 Å, 1 Al at 1.75 Å, 1 Na at 2.31 Å
O ×1 at 0.8485 0.8500 0.5636; neighbours 1 Ge at 1.73 Å, 1 Al at 1.74 Å, 1 Na at 2.24 Å
O ×1 at 0.8527 0.1463 0.4381; neighbours 1 Ge at 1.73 Å, 1 Al at 1.74 Å, 1 Na at 2.27 Å
O ×1 at 0.8540 0.5642 0.8547; neighbours 1 Ge at 1.73 Å, 1 Al at 1.75 Å, 1 Na at 2.24 Å
O ×1 at 0.8555 0.4324 0.1467; neighbours 1 Ge at 1.74 Å, 1 Al at 1.75 Å, 1 Na at 2.33 Å
O ×1 at 0.6411 0.6423 0.0655; neighbours 1 Ge at 1.74 Å, 1 Al at 1.75 Å, 1 Na at 2.30 Å
O ×1 at 0.6518 0.3468 0.9344; neighbours 1 Ge at 1.73 Å, 1 Al at 1.74 Å, 1 Na at 2.31 Å
O ×1 at 0.6483 0.9299 0.3527; neighbours 1 Ge at 1.74 Å, 1 Al at 1.75 Å, 1 Na at 2.33 Å
O ×1 at 0.6417 0.0648 0.6422; neighbours 1 Ge at 1.74 Å, 1 Al at 1.74 Å, 1 Na at 2.32 Å
O ×1 at 0.5692 0.8562 0.8586; neighbours 1 Ge at 1.74 Å, 1 Al at 1.75 Å, 1 Na at 2.25 Å
O ×1 at 0.5709 0.1434 0.1436; neighbours 1 Ge at 1.74 Å, 1 Al at 1.75 Å, 1 Na at 2.38 Å
O ×1 at 0.4656 0.5440 0.4168; neighbours 1 N at 1.26 Å, 3 Na at 2.45–3.00 Å
O ×1 at 0.4910 0.4804 0.6361; neighbours 1 N at 1.25 Å, 2 Na at 2.36 Å
O ×1 at 0.4299 0.8561 0.1433; neighbours 1 Ge at 1.74 Å, 1 Al at 1.75 Å, 1 Na at 2.37 Å
O ×1 at 0.4321 0.1433 0.8588; neighbours 1 Ge at 1.74 Å, 1 Al at 1.75 Å, 1 Na at 2.27 Å
O ×1 at 0.3520 0.9308 0.6479; neighbours 1 Ge at 1.74 Å, 1 Al at 1.74 Å, 1 Na at 2.35 Å
O ×1 at 0.3646 0.0685 0.3628; neighbours 1 Ge at 1.73 Å, 1 Al at 1.74 Å, 1 Na at 2.34 Å
O ×1 at 0.3502 0.6514 0.9304; neighbours 1 Ge at 1.73 Å, 1 Al at 1.75 Å, 1 Na at 2.37 Å
O ×1 at 0.3585 0.3574 0.0658; neighbours 1 Ge at 1.74 Å, 1 Al at 1.75 Å, 1 Na at 2.31 Å
O ×1 at 0.1452 0.4344 0.8555; neighbours 1 Ge at 1.73 Å, 1 Al at 1.75 Å, 1 Na at 2.25 Å
O ×1 at 0.1442 0.5702 0.1446; neighbours 1 Ge at 1.74 Å, 1 Al at 1.75 Å, 1 Na at 2.37 Å
O ×1 at 0.1473 0.8550 0.4368; neighbours 1 Ge at 1.73 Å, 1 Al at 1.74 Å, 1 Na at 2.28 Å
O ×1 at 0.1526 0.1511 0.5612; neighbours 1 Ge at 1.73 Å, 1 Al at 1.74 Å, 1 Na at 2.26 Å
O ×1 at 0.0649 0.6427 0.6435; neighbours 1 Ge at 1.73 Å, 1 Al at 1.75 Å, 1 Na at 2.33 Å
O ×1 at 0.0673 0.3645 0.3607; neighbours 1 Ge at 1.73 Å, 1 Al at 1.75 Å, 1 Na at 2.30 Å
O ×1 at 0.9974 0.0050 0.8141; neighbours 1 N at 1.22 Å, 2 Na at 2.48–2.54 Å
O ×1 at 0.0638 0.0649 0.1691; neighbours 1 O at 1.40 Å, 2 Na at 2.38 Å
O ×1 at 0.0689 0.0925 0.0204; neighbours 1 N at 1.37 Å, 1 O at 1.40 Å, 3 Na at 2.54–3.04 Å
O ×1 at 0.9502 0.8759 0.0077; neighbours 1 N at 1.21 Å, 2 Na at 2.45–2.68 Å
Volume 377.1 Å³ per formula unit, formation energy −5609 kJ/mol

### Li4Mn3O7
Space group C2/m (No. 12), 56 atoms in the conventional cell
Cell: a = 30.533 Å, b = 2.806 Å, c = 5.709 Å, β = 94.96 °
Li ×2 at 0.0000 0.5000 0.0000; neighbours 6 O at 2.02 Å
Li ×4 at 0.8644 0.5000 0.4350; neighbours 6 O at 2.04–2.34 Å
Li ×4 at 0.7151 0.5000 0.8573; neighbours 6 O at 2.08–2.48 Å
Li ×4 at 0.9391 0.0000 0.7149; neighbours 6 O at 2.02–2.39 Å
Li ×2 at 0.0000 0.5000 0.5000; neighbours 6 O at 2.00–2.09 Å
Mn ×4 at 0.5635 0.5000 0.7781; neighbours 6 O at 1.76–2.14 Å, 2 Mn at 2.81 Å
Mn ×4 at 0.7878 0.0000 0.6432; neighbours 6 O at 1.92–2.29 Å, 2 Mn at 2.81 Å
Mn ×4 at 0.6372 0.0000 0.0680; neighbours 6 O at 1.92–2.31 Å, 2 Mn at 2.81 Å
O ×4 at 0.5666 0.0000 0.0112; neighbours 3 Mn at 1.93–2.15 Å, 3 Li at 2.03–2.12 Å
O ×4 at 0.9313 0.5000 0.4427; neighbours 2 Mn at 1.90 Å, 4 Li at 2.04–2.09 Å
O ×4 at 0.7868 0.5000 0.8748; neighbours 3 Mn at 1.93–2.31 Å, 3 Li at 2.08–2.18 Å
O ×4 at 0.5056 0.5000 0.7505; neighbours 1 Mn at 1.76 Å, 5 Li at 2.00–2.02 Å
O ×4 at 0.8663 0.0000 0.1648; neighbours 3 Mn at 1.93–2.14 Å, 3 Li at 2.09–2.48 Å
O ×4 at 0.7125 0.0000 0.5872; neighbours 3 Mn at 1.92–2.29 Å, 3 Li at 2.08–2.34 Å
O ×4 at 0.6394 0.5000 0.2978; neighbours 3 Mn at 1.92–2.22 Å, 3 Li at 2.08–2.39 Å
Volume 121.8 Å³ per formula unit, formation energy −2935 kJ/mol